## Relaxed crystal structures (computed, machine-learned potential, ±1.2 kcal/mol per atom)

### ZnWO4
Space group P2/c (No. 13), 12 atoms in the conventional cell
Cell: a = 4.674 Å, b = 5.703 Å, c = 4.905 Å, β = 90.53 °
Zn ×2 at 0.5000 0.6835 0.7500
W ×2 at 0.0000 0.1834 0.7500
O ×4 at 0.7834 0.1047 0.0635
O ×4 at 0.7443 0.3771 0.5991
Volume 65.4 Å³ per formula unit, formation energy -297 kcal/mol

### Ho2Fe17C3
Space group R-3m (No. 166), 66 atoms in the conventional cell
Cell: a = 8.624 Å, c = 12.495 Å
Ho ×6 at 0.6667 0.3333 0.9914
Fe ×9 at 0.8333 0.1667 0.1667
Fe ×18 at 0.6168 0.9501 0.6667
Fe ×18 at 0.0064 0.5032 0.8465
Fe ×6 at 0.6667 0.3333 0.2375
C ×9 at 0.5000 0.5000 0.0000
Volume 268.3 Å³ per formula unit, formation energy -30 kcal/mol
Same arrangement of atoms: Y2Fe17C3, Tm2Fe17C3, Sm2Fe17C3, Gd2Fe17C3

### Y3Co4Ge13
Space group Pm-3n (No. 223), 40 atoms in the conventional cell
Cell: a = 8.705 Å
Y ×6 at 0.0000 0.5000 0.7500
Co ×8 at 0.7500 0.2500 0.7500
Ge ×2 at 0.5000 0.5000 0.5000
Ge ×24 at 0.8038 0.3474 0.5000
Volume 329.8 Å³ per formula unit, formation energy -198 kcal/mol
Same arrangement of atoms: Y3Ru4Ge13, Gd3Ir4Ge13, Sm3Os4Ge13, Tm3Co4Ge13

### CsCaTa6Cl18
Space group P-31c (No. 163), 52 atoms in the conventional cell
Cell: a = 9.148 Å, c = 17.115 Å
Cs ×2 at 0.3333 0.6667 0.7500
Ca ×2 at 0.6667 0.3333 0.7500
Ta ×12 at 0.8348 0.0333 0.5695
Cl ×12 at 0.6267 0.0683 0.6581
Cl ×12 at 0.0380 0.2320 0.6623
Cl ×12 at 0.2704 0.4247 0.5004
Volume 620.3 Å³ per formula unit, formation energy -1038 kcal/mol
Same arrangement of atoms: CsTbNb6Br18, CsPrNb6Br18, CsHoNb6Br18, CsTmNb6Br18

### LiVF6
Space group Cmc2_1 (No. 36), 32 atoms in the conventional cell
Cell: a = 5.274 Å, b = 8.680 Å, c = 8.497 Å
Li ×4 at 0.0000 0.5508 0.2898
V ×4 at 0.0000 0.1132 0.0076
F ×8 at 0.7595 0.0937 0.8618
F ×4 at 0.0000 0.6814 0.4690
F ×8 at 0.7619 0.1399 0.1529
F ×4 at 0.0000 0.9170 0.0368
Volume 97.2 Å³ per formula unit, formation energy -512 kcal/mol

### MgTi2O4
Space group Amm2 (No. 38), 14 atoms in the conventional cell
Cell: a = 2.962 Å, b = 6.362 Å, c = 8.487 Å
Mg ×2 at 0.5000 0.0000 0.7013
Ti ×2 at 0.0000 0.0000 0.4091
Ti ×2 at 0.5000 0.0000 0.0248
O ×2 at 0.0000 0.0000 0.1937
O ×2 at 0.0000 0.0000 0.8446
O ×4 at 0.5000 0.8122 0.5104
Volume 80.0 Å³ per formula unit, formation energy -464 kcal/mol


## Relaxed crystal structure (±0.05 eV/atom)

K3Ga
Space group Fm-3m (No. 225), 16 atoms in the conventional cell
Cell: a = 8.915 Å
K ×8 at 0.2500 0.7500 0.7500; neighbours 10 K at 3.86–4.46 Å, 4 Ga at 3.86 Å
K ×4 at 0.0000 0.0000 0.5000; neighbours 8 K at 3.86 Å
Ga ×4 at 0.5000 0.0000 0.5000; neighbours 8 K at 3.86 Å
Volume 177.1 Å³ per formula unit, formation energy 0.194 eV/atom
Same arrangement of atoms: K3V, NaCa3, Rb3Mg, K3Mg